Isostructural WE2, E = Cl, Br and I, Cmce (No. 64) (calculated, machine-learned potential, ±0.03 eV/atom)

compound  a (Å)   b (Å)   c (Å)   volume per formula unit (Å³)  E–W distance (Å)  formation energy (eV/atom)
WCl2      13.952  11.230  11.248  73.4                          2.38              −0.842
WBr2      14.698  11.751  11.766  84.7                          2.55              −0.525
WI2       15.765  12.521  12.528  103.0                         2.79              −0.210

---

Isostructural WM3, M = Co, Rh and Ir, P6_3/mmc (No. 194) (±0.05 eV per atom)

- WCo3: a 5.091 Å, c 4.085 Å, shortest distance from M 2.47 Å, formation energy -0.18 eV per formula unit
- WRh3: a 5.441 Å, c 4.331 Å, shortest distance from M 2.67 Å, formation energy -1.12 eV per formula unit
- WIr3: a 5.483 Å, c 4.386 Å, shortest distance from M 2.70 Å, formation energy -1.41 eV per formula unit

---

Isostructural Y2MTl, M = Zn, Cd and Hg, Fm-3m (No. 225)

compound	a (Å)	volume per formula unit (Å³)	M–Y distance (Å)	formation energy (eV per formula unit)
Y2ZnTl	7.321	98.1	3.17	-1.85
Y2CdTl	7.437	102.8	3.22	-1.92
Y2HgTl	7.410	101.7	3.21	-2.45